## Crystal structures (calculated, machine-learned potential, ±0.05 eV/atom)

KCaNdWO6
Space group F-43m (No. 216), 40 atoms in the conventional cell
Cell: a = 8.369 Å
K ×4; neighbours 12 O at 2.96 Å
Ca ×4; neighbours 12 O at 2.96 Å
Nd ×4; neighbours 6 O at 2.27 Å
W ×4; neighbours 6 O at 1.91 Å
O ×24; neighbours 1 W at 1.91 Å, 1 Nd at 2.27 Å, 2 Ca at 2.96 Å, 2 K at 2.96 Å
Volume 146.5 Å³ per formula unit, formation energy -2.771 eV/atom
Same arrangement of atoms: NaSrHfNbO6, BaInZrSbO6, BaCaInSbO6, KSrCeWO6

---

KCaNi2
Space group Fm-3m (No. 225), 16 atoms in the conventional cell
Cell: a = 7.152 Å
K ×4; neighbours 8 Ni at 3.10 Å, 6 Ca at 3.58 Å, 12 K at 5.06 Å
Ca ×4; neighbours 8 Ni at 3.10 Å, 6 K at 3.58 Å
Ni ×8; neighbours 4 K at 3.10 Å, 4 Ca at 3.10 Å
Volume 91.5 Å³ per formula unit, formation energy 0.656 eV/atom
Same arrangement of atoms: PaCu2In, CaPmPt2, EuAgAu2

---

K2CaP2O7
Space group P2_1/c (No. 14), 48 atoms in the conventional cell
Cell: a = 9.761 Å, b = 5.635 Å, c = 14.164 Å, β = 117.95 °
K ×4; neighbours 11 O at 2.74–3.54 Å
K ×4; neighbours 11 O at 2.74–3.54 Å
Ca ×4; neighbours 6 O at 2.30–2.37 Å
P ×4; neighbours 4 O at 1.51–1.63 Å
P ×4; neighbours 4 O at 1.51–1.64 Å
O ×4; neighbours 1 P at 1.51 Å, 1 Ca at 2.30 Å, 3 K at 2.85–3.54 Å
O ×4; neighbours 2 P at 1.63 Å, 4 K at 2.88–3.54 Å
O ×4; neighbours 1 P at 1.51 Å, 1 Ca at 2.32 Å, 3 K at 2.83–3.01 Å
O ×4; neighbours 1 P at 1.52 Å, 1 Ca at 2.30 Å, 3 K at 2.74–3.46 Å
O ×4; neighbours 1 P at 1.51 Å, 1 Ca at 2.32 Å, 3 K at 2.87–3.00 Å
O ×4; neighbours 1 P at 1.51 Å, 1 Ca at 2.33 Å, 3 K at 2.79–2.96 Å
O ×4; neighbours 1 P at 1.51 Å, 1 Ca at 2.37 Å, 3 K at 2.74–2.84 Å
Volume 172.1 Å³ per formula unit, formation energy -2.859 eV/atom

---

KCa2P4O18
Space group P1 (No. 1), 25 atoms in the conventional cell
Cell: a = 5.569 Å, b = 6.036 Å, c = 11.841 Å, α = 98.48 °, β = 93.61 °, γ = 111.38 °
K ×1; neighbours 11 O at 2.78–3.52 Å
Ca ×1; neighbours 7 O at 2.28–2.64 Å
Ca ×1; neighbours 7 O at 2.27–2.66 Å
P ×1; neighbours 4 O at 1.52–1.56 Å
P ×1; neighbours 4 O at 1.50–1.57 Å
P ×1; neighbours 4 O at 1.48–1.65 Å
P ×1; neighbours 4 O at 1.46–1.62 Å
O ×1; neighbours 1 P at 1.52 Å, 2 Ca at 2.33–2.41 Å
O ×1; neighbours 1 P at 1.50 Å, 2 Ca at 2.38 Å
O ×1; neighbours 1 P at 1.51 Å, 2 K at 2.87–3.05 Å
O ×1; neighbours 1 P at 1.57 Å
O ×1; neighbours 1 P at 1.48 Å, 1 Ca at 2.27 Å, 1 K at 3.21 Å
O ×1; neighbours 1 P at 1.46 Å, 1 Ca at 2.28 Å
O ×1; neighbours 1 Ca at 2.64 Å
O ×1; neighbours 1 Ca at 2.66 Å, 1 K at 3.52 Å
O ×1; neighbours 1 P at 1.52 Å, 2 Ca at 2.28–2.43 Å
O ×1; neighbours 1 P at 1.51 Å, 2 Ca at 2.34–2.45 Å
O ×1; neighbours 1 P at 1.56 Å, 1 Ca at 2.64 Å, 1 K at 3.12 Å
O ×1; neighbours 1 P at 1.57 Å, 1 Ca at 2.54 Å
O ×1; neighbours 1 P at 1.53 Å, 2 K at 2.98–3.19 Å
O ×1; neighbours 1 P at 1.52 Å, 1 K at 2.78 Å
O ×1; neighbours 1 P at 1.54 Å, 1 K at 2.79 Å
O ×1; neighbours 1 P at 1.57 Å
O ×1; neighbours 1 O at 1.47 Å, 1 P at 1.65 Å, 1 K at 2.90 Å
O ×1; neighbours 1 O at 1.47 Å, 1 P at 1.62 Å, 1 K at 2.88 Å
Volume 363.6 Å³ per formula unit, formation energy -1.641 eV/atom

## Crystal structures (±0.03 eV per atom)

KCaPO4
Space group P1 (No. 1), 14 atoms in the conventional cell
Cell: a = 7.091 Å, b = 7.104 Å, c = 7.323 Å, α = 65.43 °, β = 70.74 °, γ = 62.40 °
K ×1 at 0.9978 0.9992 0.0015; neighbours 6 O at 2.58–3.04 Å
K ×1 at 0.0007 0.4993 0.9983; neighbours 6 O at 2.62–3.06 Å
Ca ×1 at 0.8139 0.2197 0.5169; neighbours 5 O at 2.14–2.84 Å
Ca ×1 at 0.1877 0.7812 0.4822; neighbours 5 O at 2.14–2.83 Å
P ×1 at 0.5675 0.4712 0.8386; neighbours 4 O at 1.48–1.64 Å, 1 P at 2.37 Å
P ×1 at 0.4322 0.5288 0.1619; neighbours 4 O at 1.48–1.64 Å, 1 P at 2.37 Å
O ×1 at 0.5361 0.3163 0.0780; neighbours 2 P at 1.63–1.64 Å, 1 K at 3.02 Å
O ×1 at 0.4635 0.6837 0.9225; neighbours 2 P at 1.63–1.64 Å, 1 K at 3.04 Å
O ×1 at 0.0471 0.1064 0.2736; neighbours 2 Ca at 2.14 Å, 2 K at 2.58–2.62 Å
O ×1 at 0.4275 0.4772 0.7225; neighbours 1 P at 1.48 Å, 2 Ca at 2.46–2.84 Å, 1 K at 3.01 Å
O ×1 at 0.7992 0.4147 0.7471; neighbours 1 P at 1.48 Å, 1 Ca at 2.54 Å, 2 K at 2.73–3.04 Å
O ×1 at 0.9538 0.8941 0.7253; neighbours 2 Ca at 2.14 Å, 2 K at 2.58–2.62 Å
O ×1 at 0.5725 0.5229 0.2778; neighbours 1 P at 1.48 Å, 2 Ca at 2.46–2.83 Å, 1 K at 3.02 Å
O ×1 at 0.2006 0.5852 0.2537; neighbours 1 P at 1.48 Å, 1 Ca at 2.54 Å, 2 K at 2.73–3.06 Å
Volume 146.5 Å³ per formula unit, formation energy −16.82 eV per formula unit

---

KCa10P7O28
Space group R3c (No. 161), 276 atoms in the conventional cell
Cell: a = 10.441 Å, c = 37.058 Å
K ×6 at 0.6667 0.3333 0.7838; neighbours 9 O at 2.66–3.19 Å
Ca ×6 at 0.3333 0.6667 0.7995; neighbours 6 O at 2.26–2.28 Å
Ca ×18 at 0.4917 0.5456 0.7328; neighbours 8 O at 2.34–2.77 Å
Ca ×18 at 0.2737 0.1339 0.7014; neighbours 8 O at 2.33–3.06 Å
Ca ×18 at 0.2636 0.1163 0.8067; neighbours 9 O at 2.37–3.00 Å
P ×18 at 0.1841 0.3202 0.7672; neighbours 4 O at 1.53 Å
P ×18 at 0.5317 0.5117 0.8319; neighbours 4 O at 1.53–1.55 Å
P ×6 at 0.6667 0.3333 0.6985; neighbours 4 O at 1.54 Å
O ×18 at 0.2887 0.2642 0.7556; neighbours 1 P at 1.54 Å, 3 Ca at 2.37–2.76 Å
O ×18 at 0.0320 0.2396 0.7492; neighbours 1 P at 1.53 Å, 3 Ca at 2.33–2.77 Å
O ×18 at 0.1614 0.2965 0.8081; neighbours 1 P at 1.53 Å, 3 Ca at 2.39–2.59 Å
O ×18 at 0.2569 0.4850 0.7571; neighbours 1 P at 1.54 Å, 3 Ca at 2.28–2.42 Å
O ×18 at 0.4550 0.3495 0.8434; neighbours 1 P at 1.53 Å, 3 Ca at 2.42–3.06 Å, 1 K at 3.19 Å
O ×18 at 0.4270 0.5734 0.8399; neighbours 1 P at 1.55 Å, 3 Ca at 2.26–2.44 Å
O ×18 at 0.6745 0.6153 0.8530; neighbours 1 P at 1.55 Å, 3 Ca at 2.34–2.49 Å
O ×6 at 0.0000 0.0000 0.8237; neighbours 1 P at 1.54 Å, 3 Ca at 2.47 Å
O ×18 at 0.9935 0.8569 0.8786; neighbours 1 P at 1.54 Å, 3 Ca at 2.39–3.00 Å, 1 K at 3.04 Å
O ×18 at 0.9103 0.7146 0.9587; neighbours 1 P at 1.53 Å, 2 Ca at 2.41–2.65 Å, 1 K at 2.66 Å
Volume 583.1 Å³ per formula unit, formation energy −149.03 eV per formula unit

---

KCaPrSbO6
Space group P1 (No. 1), 10 atoms in the conventional cell
Cell: a = 5.781 Å, b = 5.823 Å, c = 6.080 Å, α = 61.89 °, β = 61.97 °, γ = 60.34 °
K ×1 at 0.2704 0.2453 0.2251; neighbours 12 O at 2.70–3.43 Å
Ca ×1 at 0.9947 0.0043 0.0004; neighbours 6 O at 2.25–2.35 Å
Pr ×1 at 0.8331 0.7256 0.6397; neighbours 6 O at 2.33–2.46 Å
Sb ×1 at 0.5179 0.4947 0.4893; neighbours 6 O at 1.92–2.07 Å
O ×1 at 0.2018 0.7440 0.7197; neighbours 1 Sb at 2.07 Å, 1 Ca at 2.32 Å, 1 Pr at 2.46 Å, 2 K at 3.08–3.10 Å
O ×1 at 0.7442 0.1857 0.3525; neighbours 1 Sb at 1.92 Å, 1 Ca at 2.35 Å, 1 Pr at 2.36 Å, 2 K at 2.92–3.00 Å
O ×1 at 0.7218 0.7468 0.2844; neighbours 1 Sb at 1.92 Å, 1 Ca at 2.25 Å, 1 Pr at 2.46 Å, 2 K at 2.79–3.08 Å
O ×1 at 0.2287 0.3212 0.7704; neighbours 1 Sb at 2.02 Å, 1 Ca at 2.33 Å, 1 Pr at 2.45 Å, 2 K at 2.70–3.43 Å
O ×1 at 0.7250 0.3437 0.7400; neighbours 1 Sb at 1.98 Å, 1 Ca at 2.27 Å, 1 Pr at 2.33 Å, 2 K at 2.92–3.27 Å
O ×1 at 0.2624 0.6887 0.2785; neighbours 1 Sb at 1.97 Å, 1 Ca at 2.31 Å, 1 Pr at 2.41 Å, 2 K at 2.73–3.12 Å
Volume 149.2 Å³ per formula unit, formation energy −24.02 eV per formula unit

---

KCaPrWO6
Space group F-43m (No. 216), 40 atoms in the conventional cell
Cell: a = 8.176 Å
K ×4 at 0.0000 0.0000 0.0000; neighbours 12 O at 2.89 Å
Ca ×4 at 0.2500 0.7500 0.2500; neighbours 6 O at 2.19 Å
Pr ×4 at 0.5000 0.5000 0.5000; neighbours 12 O at 2.89 Å
W ×4 at 0.2500 0.7500 0.7500; neighbours 6 O at 1.90 Å
O ×24 at 0.2500 0.9823 0.7500; neighbours 1 W at 1.90 Å, 1 Ca at 2.19 Å, 2 Pr at 2.89 Å, 2 K at 2.89 Å
Volume 136.6 Å³ per formula unit, formation energy −27.47 eV per formula unit
Same arrangement of atoms: SrZnEuWO6, SrCaEuWO6, BaSrTbSeO6, SmEuCrNbO6